Crystal structures (calculated, ±0.03 eV/atom)

### AgMg2WO6
Space group P1 (No. 1), 10 atoms in the conventional cell
Cell: a = 5.105 Å, b = 5.289 Å, c = 5.495 Å, α = 63.07 °, β = 89.60 °, γ = 61.55 °
Mg ×1; neighbours 6 O at 2.05–2.25 Å
Mg ×1; neighbours 6 O at 1.97–2.43 Å
Ag ×1; neighbours 6 O at 2.08–2.67 Å
W ×1; neighbours 6 O at 1.84–2.07 Å
O ×1; neighbours 2 Mg at 1.98–2.25 Å, 1 W at 2.00 Å, 1 Ag at 2.09 Å
O ×1; neighbours 1 W at 1.89 Å, 2 Mg at 2.07–2.17 Å, 1 Ag at 2.26 Å
O ×1; neighbours 1 W at 1.84 Å, 2 Mg at 2.12–2.43 Å, 1 Ag at 2.28 Å
O ×1; neighbours 1 W at 1.85 Å, 2 Mg at 2.05–2.18 Å, 1 Ag at 2.67 Å
O ×1; neighbours 1 W at 1.91 Å, 2 Mg at 1.97–2.08 Å, 1 Ag at 2.38 Å
O ×1; neighbours 2 Mg at 1.98–2.08 Å, 1 W at 2.07 Å, 1 Ag at 2.08 Å
Volume 112.1 Å³ per formula unit, formation energy −2.099 eV/atom

### CoOF
Space group C2 (No. 5), 48 atoms in the conventional cell
Cell: a = 6.338 Å, b = 6.311 Å, c = 12.082 Å, β = 90.08 °
Co ×4; neighbours 3 O at 1.80–1.91 Å, 3 F at 1.99–2.06 Å
Co ×4; neighbours 3 O at 1.81–1.92 Å, 3 F at 2.02–2.10 Å
Co ×2; neighbours 3 O at 1.80–1.92 Å, 3 F at 1.98–2.05 Å
Co ×2; neighbours 3 O at 1.78–1.90 Å, 3 F at 1.96–2.05 Å
Co ×4; neighbours 3 O at 1.79–1.91 Å, 3 F at 1.97–2.06 Å
O ×2; neighbours 3 Co at 1.78–1.91 Å
O ×4; neighbours 3 Co at 1.79–1.92 Å
O ×4; neighbours 3 Co at 1.80–1.92 Å
O ×4; neighbours 3 Co at 1.81–1.91 Å
O ×2; neighbours 3 Co at 1.80–1.91 Å
F ×2; neighbours 3 Co at 1.98–2.04 Å
F ×4; neighbours 3 Co at 1.99–2.06 Å
F ×4; neighbours 3 Co at 2.02–2.05 Å
F ×2; neighbours 3 Co at 1.96–2.10 Å
F ×4; neighbours 3 Co at 1.97–2.08 Å
Volume 30.2 Å³ per formula unit, formation energy −1.551 eV/atom

### Sr2Cu2EuBi2O8
Space group C2/m (No. 12), 30 atoms in the conventional cell
Cell: a = 30.039 Å, b = 3.805 Å, c = 3.822 Å, β = 94.74 °
Sr ×4; neighbours 9 O at 2.58–2.80 Å
Eu ×2; neighbours 8 O at 2.43 Å
Cu ×4; neighbours 5 O at 1.91–2.42 Å
Bi ×4; neighbours 3 O at 2.08–2.25 Å
O ×4; neighbours 2 Cu at 1.91 Å, 2 Eu at 2.43 Å, 2 Sr at 2.69 Å
O ×4; neighbours 2 Cu at 1.91 Å, 2 Eu at 2.43 Å, 2 Sr at 2.70 Å
O ×4; neighbours 2 Bi at 2.25 Å, 1 Sr at 2.58 Å
O ×4; neighbours 1 Bi at 2.08 Å, 1 Cu at 2.42 Å, 4 Sr at 2.74–2.80 Å
Volume 217.7 Å³ per formula unit, formation energy −1.955 eV/atom

### Na3AlTi3P6O24
Space group P1 (No. 1), 111 atoms in the conventional cell
Cell: a = 8.466 Å, b = 8.481 Å, c = 21.489 Å, α = 90.25 °, β = 90.03 °, γ = 119.87 °
Na: neighbours 6 to 8 O at 2.27–2.70 Å
Ti: neighbours 6 O at 1.84–2.03 Å
Al: neighbours 6 O at 1.83–1.96 Å
P: neighbours 4 O at 1.49–1.56 Å
O: neighbours 1 P at 1.49–1.56 Å, 0 to 1 Al at 1.83–1.96 Å, 0 to 2 Na at 2.27–2.70 Å, 0 to 1 Ti at 1.84–2.03 Å
Volume 446.0 Å³ per formula unit, formation energy −2.833 eV/atom